Crystal structures of Cu2HPO5 (calculated, ±1.4 kcal/mol)

a) P2_1/c, 97.6 Å³ per formula unit, energy above the lowest 0.0 kcal/mol; a = 5.849 Å, b = 8.316 Å, c = 9.919 Å, β = 126.0 °
   Cu: 5 to 6 O at 1.93–2.39 Å
   P: 4 O at 1.52–1.56 Å
   H: 1 O at 0.97 Å
   O: 0 to 1 P at 1.52–1.56 Å, 2 to 3 Cu at 1.93–2.39 Å, 0 to 1 H at 0.97 Å
b) Pnnm, 98.5 Å³ per formula unit, energy above the lowest 0.2 kcal/mol; a = 8.032 Å, b = 8.356 Å, c = 5.872 Å
   Cu: 5 to 6 O at 1.93–2.38 Å
   P: 4 O at 1.52–1.56 Å
   H: 1 O at 0.97 Å
   O: 0 to 1 P at 1.52–1.56 Å, 2 to 3 Cu at 1.93–2.38 Å, 0 to 1 H at 0.97 Å